Lowest-energy products of mixtures of solids, 0 K (calculated)

AcN + ScN: no products of lower energy found
Na2Se + Y2Se3 = 2 NaYSe2   −122 ± 20 kJ/mol
As2S3 + Yb2S3: no products of lower energy found
4 MnO2 + 4 P2O5 = O2 + 2 MnP3O9 + 2 MnPO4   −477 ± 80 kJ/mol


2 Er2Se3 + 3 Zr -> 4 ErSe + Zr2Se + ZrSe   -0.88 ± 0.5 eV
3 Eu2S3 + BaS -> BaS2 + 2 Eu3S4   -0.46 ± 0.4 eV
CaS + MgS: no products of lower energy found
CoCl2 + Be -> Co + BeCl2   -1.94 ± 0.08 eV


10 Tm2S3 + 5 PbS2 ⟶ S + Tm10S19 + 5 PbTm2S4   −1.21 ± 1.4 eV
3 TcBr4 + 4 Dy ⟶ 3 Tc + 4 DyBr3   −26.11 ± 0.4 eV
2 ZrBr4 + 2 Ti ⟶ 2 TiBr2 + ZrBr + ZrBr3   −2.10 ± 0.2 eV
TmI3 + AcI3: no products of lower energy found
3 TlBr3 + Au ⟶ AuBr3 + 3 TlBr2   −0.25 ± 0.3 eV
TmI3 + AsI3: no products of lower energy found
SrI2 + BiI3: no products of lower energy found
YI3 + ErI3: no products of lower energy found
FeF3 + ErF3: no products of lower energy found
Bi2Te3 + MoTe2: no products of lower energy found


MgS + Pt: no products of lower energy found
NdF3 + CeF4: no products of lower energy found
FeBr3 + Os: no products of lower energy found
EuTe + Ag: no products of lower energy found
PuF4 + RhF3: no products of lower energy found
3 CoCl2 + 2 Pm → 3 Co + 2 PmCl3   -10.35 ± 0.2 eV